Mixtures of solids and their lowest-energy products at 0 K (computed, machine-learned potential)

KI + Mg: no products of lower energy found
3 FeI2 + 2 Y ⟶ 3 Fe + 2 YI3   −9.53 ± 0.2 eV
EuBr2 + RuBr3: no products of lower energy found
3 TlBr + PdBr2 ⟶ Tl3PdBr5   −0.15 ± 0.07 eV
Y2S3 + Re: no products of lower energy found
MgBr2 + Th: no products of lower energy found
CdI2 + 2 RbI ⟶ Rb2CdI4   −0.07 ± 0.05 eV
SiO2 + MoO2: no products of lower energy found
CeS2 + 2 Ca ⟶ Ce + 2 CaS   −3.50 ± 0.17 eV
CrN + HoN: no products of lower energy found

---

PBr5 + GdBr3: no products of lower energy found

MoF6 + EuF3: no products of lower energy found

SiS2 + Ga2S3: no products of lower energy found

Tb2S3 + Mo: no products of lower energy found

2 TmI3 + Nd = NdI2 + 2 TmI2
Formation energies (kcal/mol): TmI3 -136.7; Nd 0.0; NdI2 -104.6; TmI2 -111.4.
ΔE = 1×(-104.6) + 2×(-111.4) − 2×(-136.7) − 1×(0.0) ≈ -54 ± 4 kcal/mol

LiF + Tl: no products of lower energy found

Ga2O3 + Cr2O3: no products of lower energy found

3 Sb2O5 + 10 Sc = 6 Sb + 5 Sc2O3
Formation energies (kcal/mol): Sb2O5 -243.34; Sc 0.00; Sb 0.00; Sc2O3 -459.49.
ΔE = 6×(0.00) + 5×(-459.49) − 3×(-243.34) − 10×(0.00) ≈ -1567 ± 14 kcal/mol

---

La2Te3 + Bi: no products of lower energy found

TcI4 + 2 Mn -> Tc + 2 MnI2
Formation energies (kJ/mol): TcI4 -58; Mn 0; Tc 0; MnI2 -260.
ΔE = 1×(0) + 2×(-260) − 1×(-58) − 2×(0) = -462 ± 13 kJ/mol

SnI4 + ScI3: no products of lower energy found

CuS + Er2S3 -> ErS2 + CuErS2
Formation energies (kJ/mol): CuS -54; Er2S3 -1156; ErS2 -582; CuErS2 -634.
ΔE = 1×(-582) + 1×(-634) − 1×(-54) − 1×(-1156) = -6 ± 15 kJ/mol